Crystal structures (computed, ±0.05 eV/atom)

### BaSr2Eu
Space group Fm-3m (No. 225), 16 atoms in the conventional cell
Cell: a = 9.532 Å
Ba ×4 at 0.5000 0.0000 0.0000
Sr ×8 at 0.2500 0.2500 0.7500
Eu ×4 at 0.5000 0.0000 0.5000
Volume 216.6 Å³ per formula unit, formation energy 0.017 eV/atom

### Na2ReO3
Space group P6_3/mcm (No. 193), 24 atoms in the conventional cell
Cell: a = 5.543 Å, c = 12.096 Å
Na ×4 at 0.6667 0.3333 0.2500
Na ×4 at 0.6667 0.3333 0.0000
Re ×4 at 0.0000 0.0000 0.1549
O ×12 at 0.0000 0.6797 0.1238
Volume 80.5 Å³ per formula unit, formation energy -1.772 eV/atom

### Mg2As2O9
Space group P2_1/c (No. 14), 52 atoms in the conventional cell
Cell: a = 6.401 Å, b = 14.239 Å, c = 9.628 Å, β = 127.30 °
Mg ×4 at 0.2872 0.7430 0.3419
Mg ×4 at 0.8000 0.8734 0.0771
As ×4 at 0.8734 0.8198 0.4379
As ×4 at 0.3760 0.9200 0.1465
O ×4 at 0.9602 0.7961 0.3089
O ×4 at 0.1209 0.8443 0.6401
O ×4 at 0.6658 0.7391 0.4171
O ×4 at 0.6852 0.9226 0.3517
O ×4 at 0.2845 0.0286 0.0914
O ×4 at 0.4362 0.8614 0.0235
O ×4 at 0.1858 0.8576 0.1769
O ×4 at 0.5012 0.8503 0.5760
O ×4 at 0.0280 0.9905 0.2811
Volume 174.5 Å³ per formula unit, formation energy -1.449 eV/atom

### CsMg14TiO16
Space group Pm (No. 6), 32 atoms in the conventional cell
Cell: a = 8.207 Å, b = 4.056 Å, c = 10.980 Å, β = 91.69 °
Cs ×1 at 0.4730 0.0000 0.4316
Mg ×1 at 0.9945 0.0000 0.4954
Mg ×1 at 0.5038 0.0000 0.9784
Mg ×1 at 0.0148 0.5000 0.2494
Mg ×1 at 0.9966 0.5000 0.8014
Mg ×1 at 0.5106 0.5000 0.1702
Mg ×1 at 0.4926 0.5000 0.7725
Mg ×1 at 0.2558 0.5000 0.9836
Mg ×1 at 0.2393 0.5000 0.5819
Mg ×1 at 0.7508 0.5000 0.9866
Mg ×1 at 0.7232 0.5000 0.5878
Mg ×1 at 0.2632 0.0000 0.1765
Mg ×1 at 0.2471 0.0000 0.7697
Mg ×1 at 0.7575 0.0000 0.1802
Mg ×1 at 0.7446 0.0000 0.7672
Ti ×1 at 0.0030 0.0000 0.9961
O ×1 at 0.2524 0.0000 0.9911
O ×1 at 0.1953 0.0000 0.5910
O ×1 at 0.7546 0.0000 0.9928
O ×1 at 0.7848 0.0000 0.5786
O ×1 at 0.2639 0.5000 0.1919
O ×1 at 0.2369 0.5000 0.7828
O ×1 at 0.7589 0.5000 0.1938
O ×1 at 0.7543 0.5000 0.7763
O ×1 at 0.0023 0.5000 0.9860
O ×1 at 0.0227 0.5000 0.4391
O ×1 at 0.5039 0.5000 0.9842
O ×1 at 0.4849 0.5000 0.5894
O ×1 at 0.0112 0.0000 0.1875
O ×1 at 0.9948 0.0000 0.8162
O ×1 at 0.5108 0.0000 0.1728
O ×1 at 0.4982 0.0000 0.7980
Volume 365.3 Å³ per formula unit, formation energy -2.847 eV/atom